Relaxed crystal structures (calculated, from a machine-learned potential, ±5 kJ/mol per atom)

### NaBa
Space group Fd-3m (No. 227), 96 atoms in the conventional cell, origin choice 2
Cell: a = 17.893 Å
Ba ×32 at 0.4700 0.2800 0.4700; neighbours 6 Ba at 4.01–4.81 Å, 6 Na at 4.09 Å
Ba ×16 at 0.5000 0.5000 0.5000; neighbours 6 Ba at 4.01 Å, 6 Na at 4.21 Å
Na ×48 at 0.8750 0.3750 0.5946; neighbours 6 Ba at 4.09–4.21 Å
Volume 119.4 Å³ per formula unit, formation energy 32 kJ/mol

### NaBa3NbO6
Space group R-3c (No. 167), 66 atoms in the conventional cell
Cell: a = 10.217 Å, c = 11.898 Å
Ba ×18 at 0.3132 0.3333 0.5833; neighbours 8 O at 2.69–2.96 Å
Na ×6 at 0.0000 0.0000 0.7500; neighbours 6 O at 2.44 Å
Nb ×6 at 0.0000 0.0000 0.5000; neighbours 6 O at 2.01 Å
O ×36 at 0.1641 0.5174 0.5687; neighbours 1 Nb at 2.01 Å, 1 Na at 2.44 Å, 4 Ba at 2.69–2.96 Å
Volume 179.3 Å³ per formula unit, formation energy -3153 kJ/mol
Same arrangement of atoms: LiSr3SbO6, LiSr3TaO6, NaBa3IrO6, NaBa3RuO6

### NaBa2Nb5O15
Space group P4bm (No. 100), 46 atoms in the conventional cell
Cell: a = 12.412 Å, c = 4.033 Å
Ba ×4 at 0.8291 0.3291 0.1908; neighbours 15 O at 2.71–3.46 Å
Na ×2 at 0.0000 0.0000 0.1427; neighbours 8 O at 2.54–2.75 Å
Nb ×2 at 0.5000 0.0000 0.6743; neighbours 6 O at 1.82–2.21 Å
Nb ×8 at 0.2912 0.4245 0.6780; neighbours 6 O at 1.82–2.21 Å
O ×2 at 0.5000 0.0000 0.2229; neighbours 2 Nb at 1.82–2.21 Å, 2 Ba at 3.00 Å
O ×8 at 0.2060 0.9229 0.2271; neighbours 2 Nb at 1.82–2.21 Å, 1 Na at 2.75 Å, 2 Ba at 3.16–3.44 Å
O ×8 at 0.3588 0.5691 0.7400; neighbours 2 Nb at 1.93–2.00 Å, 1 Na at 2.54 Å, 2 Ba at 3.22–3.46 Å
O ×8 at 0.0069 0.6568 0.7314; neighbours 2 Nb at 1.96 Å, 2 Ba at 2.76–2.99 Å
O ×4 at 0.2813 0.7813 0.7229; neighbours 2 Nb at 2.00 Å, 2 Ba at 2.71–2.89 Å
Volume 310.7 Å³ per formula unit, formation energy -6685 kJ/mol

### NaBa2Nb5O15
Space group Ama2 (No. 40), 368 atoms in the conventional cell
Cell: a = 17.529 Å, b = 34.969 Å, c = 7.965 Å
Ba ×8 at 0.9237 0.6240 0.2505; neighbours 14 O at 2.68–3.58 Å
Ba ×8 at 0.9178 0.6308 0.7520; neighbours 13 O at 2.66–3.54 Å
Ba ×4 at 0.7500 0.9613 0.7539; neighbours 13 O at 2.66–3.57 Å
Ba ×4 at 0.7500 0.9613 0.2453; neighbours 15 O at 2.77–3.58 Å
Ba ×4 at 0.2500 0.7123 0.7541; neighbours 15 O at 2.68–3.57 Å
Ba ×4 at 0.2500 0.7099 0.2523; neighbours 15 O at 2.66–3.52 Å
Na ×4 at 0.0000 0.0000 0.7382; neighbours 10 O at 2.48–2.76 Å
Na ×4 at 0.0000 0.0000 0.2427; neighbours 10 O at 2.42–2.83 Å
Na ×8 at 0.5005 0.7506 0.7390; neighbours 10 O at 2.42–3.04 Å
Nb ×4 at 0.7500 0.6243 0.4906; neighbours 6 O at 1.82–2.23 Å
Nb ×4 at 0.7500 0.6250 0.9937; neighbours 6 O at 1.82–2.19 Å
Nb ×4 at 0.2500 0.6253 0.4944; neighbours 6 O at 1.82–2.19 Å
Nb ×4 at 0.2500 0.6246 0.9945; neighbours 6 O at 1.83–2.20 Å
Nb ×8 at 0.8596 0.5353 0.4945; neighbours 6 O at 1.82–2.23 Å
Nb ×8 at 0.8583 0.5329 0.9939; neighbours 6 O at 1.83–2.24 Å
Nb ×8 at 0.3586 0.7826 0.9939; neighbours 6 O at 1.83–2.22 Å
Nb ×8 at 0.3587 0.7844 0.4954; neighbours 6 O at 1.83–2.21 Å
Nb ×8 at 0.9350 0.9295 0.9954; neighbours 6 O at 1.83–2.23 Å
Nb ×8 at 0.9304 0.9302 0.4936; neighbours 6 O at 1.82–2.24 Å
Nb ×8 at 0.4331 0.6792 0.9962; neighbours 6 O at 1.83–2.18 Å
Nb ×8 at 0.4313 0.6779 0.4922; neighbours 6 O at 1.81–2.24 Å
O ×8 at 0.8315 0.5881 0.5494; neighbours 2 Nb at 1.96 Å, 2 Ba at 2.67–3.14 Å
O ×8 at 0.8351 0.5882 0.9917; neighbours 2 Nb at 1.97 Å, 2 Ba at 2.82–2.87 Å
O ×8 at 0.3311 0.8372 0.9903; neighbours 2 Nb at 1.96 Å, 2 Ba at 2.81–2.85 Å
O ×8 at 0.3293 0.8372 0.5482; neighbours 2 Nb at 1.96 Å, 2 Ba at 2.68–3.04 Å
O ×4 at 0.7500 0.5181 0.4963; neighbours 2 Nb at 2.01 Å, 2 Ba at 2.77–2.81 Å
O ×4 at 0.7500 0.5192 0.0367; neighbours 2 Nb at 1.99 Å, 2 Ba at 2.66–3.08 Å
O ×4 at 0.2500 0.7668 0.0309; neighbours 2 Nb at 2.00 Å, 2 Ba at 2.66–2.92 Å
O ×4 at 0.2500 0.7667 0.4992; neighbours 2 Nb at 2.00 Å, 2 Ba at 2.78 Å
O ×8 at 0.0333 0.6246 0.5377; neighbours 2 Nb at 2.00 Å, 2 Ba at 2.66–2.99 Å
O ×8 at 0.0330 0.6241 0.9933; neighbours 2 Nb at 2.01 Å, 2 Ba at 2.80 Å
O ×8 at 0.9651 0.5523 0.5593; neighbours 2 Nb at 1.93–2.01 Å, 1 Na at 2.42 Å, 2 Ba at 3.25–3.58 Å
O ×8 at 0.9676 0.5490 0.9888; neighbours 2 Nb at 1.93–2.00 Å, 2 Na at 2.66–2.68 Å, 2 Ba at 3.44–3.54 Å
O ×8 at 0.4642 0.8031 0.9949; neighbours 2 Nb at 1.95–1.99 Å, 2 Na at 2.77–2.82 Å, 2 Ba at 3.19–3.29 Å
O ×8 at 0.4636 0.8039 0.5505; neighbours 2 Nb at 1.95–2.01 Å, 1 Na at 2.48 Å, 2 Ba at 3.06–3.39 Å
O ×8 at 0.1049 0.5171 0.4839; neighbours 2 Nb at 1.94–2.00 Å, 2 Na at 2.75–2.83 Å, 2 Ba at 3.22–3.37 Å
O ×8 at 0.1108 0.5182 0.0623; neighbours 2 Nb at 1.94–2.02 Å, 1 Na at 2.48 Å, 2 Ba at 2.97–3.58 Å
O ×8 at 0.6047 0.7677 0.9861; neighbours 2 Nb at 1.94–2.00 Å, 2 Na at 2.75–2.80 Å, 2 Ba at 3.25–3.40 Å
O ×8 at 0.6049 0.7679 0.5562; neighbours 2 Nb at 1.94–2.03 Å, 1 Na at 2.42 Å, 2 Ba at 3.08–3.57 Å
O ×8 at 0.1745 0.5842 0.4971; neighbours 2 Nb at 1.95–1.98 Å, 2 Ba at 2.84–2.86 Å
O ×8 at 0.1742 0.5862 0.0478; neighbours 2 Nb at 1.94–1.97 Å, 2 Ba at 2.69–3.21 Å
O ×8 at 0.6749 0.8341 0.0433; neighbours 2 Nb at 1.95–1.98 Å, 2 Ba at 2.68–3.08 Å
O ×8 at 0.6753 0.8330 0.4978; neighbours 2 Nb at 1.95–1.98 Å, 2 Ba at 2.83–2.84 Å
O ×8 at 0.8697 0.5437 0.2697; neighbours 2 Nb at 1.82–2.24 Å, 1 Na at 2.76 Å, 2 Ba at 2.97–3.57 Å
O ×8 at 0.3661 0.7921 0.2684; neighbours 2 Nb at 1.83–2.22 Å, 1 Na at 2.78 Å, 2 Ba at 2.85–3.52 Å
O ×8 at 0.8525 0.5230 0.7692; neighbours 2 Nb at 1.83–2.23 Å, 1 Na at 2.72 Å, 1 Ba at 2.81 Å
O ×8 at 0.3551 0.7730 0.7679; neighbours 2 Nb at 1.83–2.21 Å, 1 Na at 2.68 Å, 1 Ba at 2.81 Å
O ×8 at 0.0467 0.5736 0.2698; neighbours 2 Nb at 1.83–2.24 Å, 1 Na at 2.71 Å, 1 Ba at 2.79 Å
O ×8 at 0.5727 0.8293 0.7667; neighbours 2 Nb at 1.81–2.18 Å, 1 Na at 3.04 Å, 2 Ba at 3.08–3.40 Å
O ×8 at 0.0867 0.5642 0.7696; neighbours 2 Nb at 1.82–2.23 Å, 1 Na at 2.72 Å, 1 Ba at 3.01 Å
O ×8 at 0.5570 0.8135 0.2694; neighbours 2 Nb at 1.83–2.24 Å, 1 Na at 2.47 Å, 2 Ba at 3.12–3.50 Å
O ×4 at 0.7500 0.6153 0.2657; neighbours 2 Nb at 1.82–2.19 Å, 2 Ba at 3.06 Å
O ×4 at 0.7500 0.6334 0.7678; neighbours 2 Nb at 1.82–2.23 Å, 2 Ba at 2.95 Å
O ×4 at 0.7500 0.8670 0.7681; neighbours 2 Nb at 1.82–2.20 Å, 2 Ba at 2.69–3.30 Å
O ×4 at 0.7500 0.8823 0.2674; neighbours 2 Nb at 1.83–2.19 Å, 2 Ba at 2.77–3.31 Å
Volume 305.2 Å³ per formula unit, formation energy -6698 kJ/mol

### NaBaPrNbO6
Space group F-43m (No. 216), 40 atoms in the conventional cell
Cell: a = 8.361 Å
Ba ×4 at 0.2500 0.7500 0.7500; neighbours 12 O at 2.96 Å
Na ×4 at 0.2500 0.7500 0.2500; neighbours 12 O at 2.96 Å
Pr ×4 at 0.0000 0.0000 0.5000; neighbours 6 O at 2.20 Å
Nb ×4 at 0.5000 0.0000 0.5000; neighbours 6 O at 1.98 Å
O ×24 at 0.2371 0.5000 0.5000; neighbours 1 Nb at 1.98 Å, 1 Pr at 2.20 Å, 2 Ba at 2.96 Å, 2 Na at 2.96 Å
Volume 146.1 Å³ per formula unit, formation energy -2845 kJ/mol
Same arrangement of atoms: KCaGdSeO6, BaSmEuBiO6, KCaCeFeO6, SmEuNbVO6

### NaBaPrNbO6
Space group Pnnn (No. 48), 40 atoms in the conventional cell, origin choice 2
Cell: a = 8.282 Å, b = 8.309 Å, c = 8.320 Å
Ba ×2 at 0.7500 0.7500 0.7500; neighbours 12 O at 2.80–3.05 Å
Ba ×2 at 0.2500 0.7500 0.2500; neighbours 12 O at 2.69–3.27 Å
Na ×2 at 0.2500 0.2500 0.7500; neighbours 8 O at 2.62–3.00 Å
Na ×2 at 0.7500 0.2500 0.2500; neighbours 4 O at 2.58 Å
Pr ×4 at 0.0000 0.0000 0.0000; neighbours 6 O at 2.20–2.23 Å
Nb ×4 at 0.5000 0.5000 0.5000; neighbours 6 O at 1.99 Å
O ×8 at 0.0390 0.7360 0.9775; neighbours 1 Nb at 2.00 Å, 1 Pr at 2.23 Å, 1 Na at 2.58 Å, 2 Ba at 2.86–3.05 Å
O ×8 at 0.9741 0.0162 0.7369; neighbours 1 Nb at 1.99 Å, 1 Pr at 2.20 Å, 2 Ba at 2.69–2.89 Å, 1 Na at 3.00 Å
O ×8 at 0.7365 0.9589 0.0142; neighbours 1 Nb at 1.99 Å, 1 Pr at 2.21 Å, 1 Na at 2.62 Å, 2 Ba at 2.80–3.27 Å
Volume 143.1 Å³ per formula unit, formation energy -2857 kJ/mol

### Na7Ba3Ti3Nb7O30
Space group P1 (No. 1), 50 atoms in the conventional cell
Cell: a = 3.926 Å, b = 7.881 Å, c = 19.914 Å, α = 89.69 °, β = 89.96 °, γ = 89.95 °
Ba ×1 at 0.9979 0.5034 0.0029; neighbours 12 O at 2.68–3.05 Å
Ba ×1 at 0.9944 0.4958 0.2003; neighbours 12 O at 2.69–2.89 Å
Ba ×1 at 0.9943 0.0046 0.2042; neighbours 12 O at 2.72–2.95 Å
Na ×1 at 0.9927 0.0045 0.0185; neighbours 8 O at 2.44–2.80 Å
Na ×1 at 0.0108 0.4955 0.4101; neighbours 11 O at 2.52–2.99 Å
Na ×1 at 0.0120 0.0397 0.4044; neighbours 8 O at 2.47–2.83 Å
Na ×1 at 0.0104 0.5302 0.6016; neighbours 9 O at 2.45–2.95 Å
Na ×1 at 0.0043 0.5056 0.8056; neighbours 9 O at 2.48–2.89 Å
Na ×1 at 0.0089 0.0084 0.6094; neighbours 9 O at 2.42–2.90 Å
Na ×1 at 0.0057 0.0310 0.7964; neighbours 9 O at 2.51–2.98 Å
Ti ×1 at 0.4869 0.2498 0.1037; neighbours 6 O at 1.83–2.22 Å
Ti ×1 at 0.5160 0.2606 0.3131; neighbours 6 O at 1.79–2.35 Å
Ti ×1 at 0.4874 0.7632 0.1041; neighbours 6 O at 1.83–2.25 Å
Nb ×1 at 0.4964 0.7474 0.3117; neighbours 6 O at 1.83–2.27 Å
Nb ×1 at 0.5143 0.2590 0.5078; neighbours 6 O at 1.86–2.15 Å
Nb ×1 at 0.5119 0.7599 0.7045; neighbours 6 O at 1.85–2.15 Å
Nb ×1 at 0.5119 0.2672 0.6993; neighbours 6 O at 1.85–2.18 Å
Nb ×1 at 0.5139 0.7676 0.5056; neighbours 6 O at 1.85–2.18 Å
Nb ×1 at 0.5011 0.2515 0.8995; neighbours 6 O at 1.86–2.14 Å
Nb ×1 at 0.4986 0.7638 0.8974; neighbours 6 O at 1.87–2.14 Å
O ×1 at 0.5003 0.2271 0.9924; neighbours 1 Nb at 1.86 Å, 1 Ti at 2.22 Å, 2 Na at 2.66–2.70 Å, 2 Ba at 2.94 Å
O ×1 at 0.4953 0.2432 0.1955; neighbours 2 Ti at 1.83–2.35 Å, 4 Ba at 2.72–2.80 Å
O ×1 at 0.4999 0.7636 0.9913; neighbours 1 Nb at 1.87 Å, 1 Ti at 2.25 Å, 2 Na at 2.77–2.80 Å, 2 Ba at 2.84 Å
O ×1 at 0.5006 0.4929 0.0949; neighbours 2 Ti at 1.92–2.14 Å, 4 Ba at 2.68–2.89 Å
O ×1 at 0.4965 0.7515 0.1978; neighbours 1 Ti at 1.87 Å, 1 Nb at 2.27 Å, 4 Ba at 2.80–2.82 Å
O ×1 at 0.4937 0.7055 0.4024; neighbours 2 Nb at 1.83–2.12 Å, 2 Na at 2.52–2.62 Å
O ×1 at 0.4941 0.2775 0.4025; neighbours 1 Ti at 1.79 Å, 1 Nb at 2.10 Å, 4 Na at 2.56–2.76 Å
O ×1 at 0.4978 0.1932 0.5986; neighbours 2 Nb at 1.88–2.09 Å, 2 Na at 2.42–2.49 Å
O ×1 at 0.4906 0.4957 0.2935; neighbours 1 Ti at 1.89 Å, 1 Nb at 2.02 Å, 2 Ba at 2.69–2.71 Å, 1 Na at 2.99 Å
O ×1 at 0.5022 0.9945 0.0991; neighbours 2 Ti at 1.83–2.02 Å, 2 Na at 2.51–2.57 Å, 2 Ba at 2.85–2.89 Å
O ×1 at 0.4976 0.4928 0.5179; neighbours 2 Nb at 1.86–2.18 Å, 4 Na at 2.56–2.94 Å
O ×1 at 0.4959 0.7921 0.5984; neighbours 2 Nb at 1.86–2.13 Å, 4 Na at 2.57–2.89 Å
O ×1 at 0.4992 0.6983 0.7951; neighbours 2 Nb at 1.87–2.10 Å, 2 Na at 2.48–2.50 Å
O ×1 at 0.4898 0.9911 0.3088; neighbours 1 Nb at 1.92 Å, 1 Ti at 2.13 Å, 2 Na at 2.70–2.83 Å, 2 Ba at 2.85–2.87 Å
O ×1 at 0.4982 0.2854 0.7929; neighbours 2 Nb at 1.87–2.14 Å, 4 Na at 2.61–2.83 Å
O ×1 at 0.5003 0.4960 0.6770; neighbours 2 Nb at 1.85–2.15 Å, 2 Na at 2.45–2.52 Å
O ×1 at 0.4991 0.9945 0.4819; neighbours 2 Nb at 1.85–2.15 Å, 2 Na at 2.48–2.56 Å
O ×1 at 0.4994 0.4922 0.9038; neighbours 2 Nb at 1.90–2.14 Å, 2 Na at 2.76–2.79 Å, 2 Ba at 2.78 Å
O ×1 at 0.4992 0.9928 0.7151; neighbours 2 Nb at 1.85–2.18 Å, 4 Na at 2.54–2.90 Å
O ×1 at 0.4998 0.9958 0.8766; neighbours 2 Nb at 1.87–2.07 Å, 2 Na at 2.53–2.56 Å
O ×1 at 0.0027 0.2434 0.0958; neighbours 2 Ti at 1.91–2.03 Å, 1 Na at 2.44 Å, 3 Ba at 2.75–2.89 Å
O ×1 at 0.9856 0.2442 0.3026; neighbours 2 Ti at 1.86–2.10 Å, 2 Na at 2.59–2.93 Å, 2 Ba at 2.73–2.83 Å
O ×1 at 0.9990 0.2422 0.4988; neighbours 2 Nb at 1.92–2.04 Å, 3 Na at 2.47–2.86 Å
O ×1 at 0.0032 0.7475 0.0969; neighbours 2 Ti at 1.91–2.03 Å, 1 Na at 2.55 Å, 3 Ba at 2.69–2.95 Å
O ×1 at 0.9998 0.2379 0.6946; neighbours 2 Nb at 1.93–2.03 Å, 3 Na at 2.49–2.95 Å
O ×1 at 0.9997 0.2420 0.8906; neighbours 2 Nb at 1.97 Å, 2 Na at 2.51–2.67 Å, 1 Ba at 3.05 Å
O ×1 at 0.9932 0.7429 0.2993; neighbours 2 Nb at 1.97–1.99 Å, 2 Ba at 2.78 Å, 1 Na at 2.94 Å
O ×1 at 0.9981 0.7356 0.5000; neighbours 2 Nb at 1.92–2.04 Å, 2 Na at 2.59–2.61 Å
O ×1 at 0.9996 0.7419 0.6940; neighbours 2 Nb at 1.93–2.03 Å, 3 Na at 2.49–2.89 Å
O ×1 at 0.9995 0.7379 0.8915; neighbours 2 Nb at 1.97 Å, 2 Na at 2.51–2.98 Å, 1 Ba at 2.88 Å
Volume 616.1 Å³ per formula unit, formation energy -14100 kJ/mol

### Na2Ba3Ti3Nb2O15
Space group P1 (No. 1), 25 atoms in the conventional cell
Cell: a = 3.951 Å, b = 5.656 Å, c = 14.353 Å, α = 101.32 °, β = 90.13 °, γ = 90.02 °
Ba ×1 at 0.0052 0.6079 0.1989; neighbours 12 O at 2.74–2.92 Å
Ba ×1 at 0.9989 0.0071 0.0001; neighbours 12 O at 2.75–2.91 Å
Ba ×1 at 0.9939 0.4089 0.8012; neighbours 12 O at 2.73–2.92 Å
Na ×1 at 0.9875 0.8441 0.6124; neighbours 9 O at 2.50–3.00 Å
Na ×1 at 0.0120 0.2320 0.3880; neighbours 9 O at 2.50–2.99 Å
Ti ×1 at 0.4937 0.5206 0.0001; neighbours 6 O at 1.86–2.15 Å
Ti ×1 at 0.4805 0.9226 0.7971; neighbours 6 O at 1.84–2.17 Å
Ti ×1 at 0.5192 0.1258 0.2031; neighbours 6 O at 1.84–2.18 Å
Nb ×1 at 0.4855 0.3134 0.5958; neighbours 6 O at 1.86–2.13 Å
Nb ×1 at 0.5142 0.7178 0.4044; neighbours 6 O at 1.85–2.14 Å
O ×1 at 0.4999 0.2906 0.1021; neighbours 2 Ti at 1.87–2.14 Å, 4 Ba at 2.77–2.85 Å
O ×1 at 0.5016 0.6894 0.9008; neighbours 2 Ti at 1.86–2.17 Å, 4 Ba at 2.73–2.87 Å
O ×1 at 0.4999 0.7883 0.0990; neighbours 2 Ti at 1.86–2.18 Å, 4 Ba at 2.74–2.85 Å
O ×1 at 0.5026 0.1014 0.7031; neighbours 1 Ti at 1.84 Å, 1 Nb at 2.13 Å, 2 Na at 2.60–2.68 Å, 2 Ba at 2.79–2.85 Å
O ×1 at 0.4991 0.4544 0.4895; neighbours 2 Nb at 1.86–2.11 Å, 2 Na at 2.58–2.67 Å
O ×1 at 0.5017 0.1883 0.8978; neighbours 2 Ti at 1.87–2.15 Å, 4 Ba at 2.76–2.86 Å
O ×1 at 0.5025 0.5913 0.6928; neighbours 1 Nb at 1.88 Å, 1 Ti at 2.16 Å, 2 Na at 2.78–2.86 Å, 2 Ba at 2.81–2.86 Å
O ×1 at 0.4980 0.8982 0.3070; neighbours 1 Nb at 1.89 Å, 1 Ti at 2.15 Å, 2 Na at 2.78–2.86 Å, 2 Ba at 2.81–2.85 Å
O ×1 at 0.5016 0.9650 0.5103; neighbours 2 Nb at 1.85–2.11 Å, 2 Na at 2.59–2.67 Å
O ×1 at 0.4979 0.3980 0.2968; neighbours 1 Ti at 1.84 Å, 1 Nb at 2.14 Å, 2 Na at 2.60–2.68 Å, 2 Ba at 2.80–2.84 Å
O ×1 at 0.0033 0.4928 0.9999; neighbours 2 Ti at 1.94–2.02 Å, 4 Ba at 2.75–2.91 Å
O ×1 at 0.0086 0.8916 0.7975; neighbours 2 Ti at 1.87–2.09 Å, 1 Na at 2.62 Å, 3 Ba at 2.74–2.92 Å
O ×1 at 0.0004 0.2778 0.5990; neighbours 2 Nb at 1.93–2.05 Å, 2 Na at 2.50–2.99 Å, 1 Ba at 2.85 Å
O ×1 at 0.0000 0.6787 0.4009; neighbours 2 Nb at 1.93–2.04 Å, 2 Na at 2.50–3.00 Å, 1 Ba at 2.85 Å
O ×1 at 0.9922 0.0941 0.2025; neighbours 2 Ti at 1.88–2.09 Å, 1 Na at 2.63 Å, 3 Ba at 2.74–2.92 Å
Volume 314.5 Å³ per formula unit, formation energy -7578 kJ/mol